## Relaxed crystal structure (computed, from a machine-learned potential, ±0.7 kcal/mol per atom)

LiBa3Ir2O9
Space group P6_3/mmc (No. 194), 30 atoms in the conventional cell
Cell: a = 5.754 Å, c = 14.228 Å
Ba ×4 at 0.3333 0.6667 0.9142
Ba ×2 at 0.0000 0.0000 0.7500
Li ×2 at 0.0000 0.0000 0.0000
Ir ×4 at 0.6667 0.3333 0.6545
O ×12 at 0.6539 0.8269 0.0845
O ×6 at 0.4856 0.9712 0.2500
Volume 204.0 Å³ per formula unit, formation energy -683 kcal/mol